Crystal structures (calculated, ±0.05 eV per atom)

### Pd5PbAs4
Space group Cc (No. 9), 40 atoms in the conventional cell
Cell: a = 11.709 Å, b = 6.847 Å, c = 9.226 Å, β = 108.69 °
As ×4; neighbours 6 Pd at 2.48–2.72 Å, 1 Pb at 3.13 Å
As ×4; neighbours 6 Pd at 2.53–2.69 Å
As ×4; neighbours 6 Pd at 2.48–2.71 Å, 1 Pb at 3.30 Å
As ×4; neighbours 5 Pd at 2.48–2.66 Å
Pd ×4; neighbours 4 As at 2.49–2.71 Å, 5 Pd at 2.77–3.30 Å, 1 Pb at 2.78 Å
Pd ×4; neighbours 4 As at 2.48–2.66 Å, 2 Pb at 2.67–2.71 Å, 4 Pd at 2.83–3.43 Å
Pd ×4; neighbours 5 As at 2.48–2.64 Å, 4 Pd at 2.83–3.30 Å, 1 Pb at 3.06 Å
Pd ×4; neighbours 5 As at 2.48–2.61 Å, 1 Pb at 2.71 Å, 2 Pd at 2.77–2.96 Å
Pd ×4; neighbours 5 As at 2.57–2.72 Å, 1 Pb at 2.83 Å, 5 Pd at 2.85–3.43 Å
Pb ×4; neighbours 6 Pd at 2.67–3.06 Å, 2 As at 3.13–3.30 Å
Volume 175.2 Å³ per formula unit, formation energy -3.34 eV per formula unit

### Pd4PbAs3
Space group Imm2 (No. 44), 16 atoms in the conventional cell
Cell: a = 3.792 Å, b = 12.026 Å, c = 6.229 Å
As ×2; neighbours 6 Pd at 2.44–2.52 Å
As ×4; neighbours 6 Pd at 2.53–2.62 Å
Pd ×4; neighbours 5 As at 2.52–2.62 Å, 4 Pd at 2.78–3.02 Å, 1 Pb at 3.02 Å
Pd ×4; neighbours 4 As at 2.44–2.58 Å, 3 Pd at 2.78–3.02 Å, 2 Pb at 2.96 Å
Pb ×2; neighbours 6 Pd at 2.96–3.02 Å
Volume 142.0 Å³ per formula unit, formation energy -2.81 eV per formula unit

Crystal structures (±0.03 eV/atom)

### Pb7As9S20
Space group P2_1 (No. 4), 72 atoms in the conventional cell
Cell: a = 7.803 Å, b = 25.427 Å, c = 8.365 Å, β = 90.18 °
As ×2 at 0.1477 0.7324 0.6130; neighbours 3 S at 2.25–2.34 Å
As ×2 at 0.7817 0.8507 0.1718; neighbours 3 S at 2.27–2.35 Å
As ×2 at 0.7756 0.7363 0.9280; neighbours 3 S at 2.23–2.38 Å
As ×2 at 0.3922 0.8368 0.4319; neighbours 2 S at 2.23–2.26 Å
As ×2 at 0.3635 0.8615 0.8713; neighbours 3 S at 2.24–2.43 Å
As ×2 at 0.0272 0.9454 0.9466; neighbours 3 S at 2.25–2.35 Å
As ×2 at 0.0314 0.9575 0.3880; neighbours 3 S at 2.22–2.32 Å
As ×2 at 0.4701 0.6350 0.1275; neighbours 3 S at 2.20–2.33 Å
As ×2 at 0.4785 0.6461 0.6849; neighbours 3 S at 2.24–2.31 Å
Pb ×2 at 0.1803 0.7651 0.1605; neighbours 7 S at 2.76–3.49 Å
Pb ×2 at 0.1884 0.3696 0.3416; neighbours 7 S at 2.84–3.25 Å
Pb ×2 at 0.6963 0.7208 0.3993; neighbours 7 S at 2.81–3.30 Å
Pb ×2 at 0.0490 0.5959 0.8786; neighbours 9 S at 2.86–3.47 Å
Pb ×2 at 0.0714 0.5940 0.3925; neighbours 8 S at 2.85–3.57 Å
Pb ×2 at 0.5533 0.4970 0.8666; neighbours 9 S at 2.89–3.46 Å
Pb ×2 at 0.5710 0.4971 0.3471; neighbours 7 S at 2.86–3.41 Å
S ×2 at 0.8742 0.9804 0.1631; neighbours 2 As at 2.32–2.35 Å, 2 Pb at 3.02–3.37 Å
S ×2 at 0.5897 0.9159 0.8868; neighbours 1 As at 2.25 Å, 3 Pb at 2.84–3.13 Å
S ×2 at 0.2899 0.6946 0.8307; neighbours 2 As at 2.28–2.34 Å, 2 Pb at 3.16–3.40 Å
S ×2 at 0.9325 0.6893 0.1074; neighbours 1 As at 2.27 Å, 4 Pb at 2.76–3.57 Å
S ×2 at 0.6272 0.6122 0.9012; neighbours 2 As at 2.31–2.33 Å, 2 Pb at 3.00–3.32 Å
S ×2 at 0.2886 0.5662 0.1218; neighbours 1 As at 2.25 Å, 4 Pb at 2.86–3.46 Å
S ×2 at 0.8173 0.5181 0.1010; neighbours 1 As at 2.25 Å, 3 Pb at 2.87–3.27 Å
S ×2 at 0.2190 0.9004 0.0990; neighbours 2 As at 2.27–2.43 Å, 2 Pb at 3.04–3.49 Å
S ×2 at 0.2158 0.8993 0.6729; neighbours 1 As at 2.24 Å, 2 Pb at 3.00–3.25 Å
S ×2 at 0.9202 0.6784 0.6289; neighbours 1 As at 2.25 Å, 3 Pb at 2.81–3.15 Å
S ×2 at 0.1429 0.4844 0.4198; neighbours 1 As at 2.22 Å, 3 Pb at 2.85–3.41 Å
S ×2 at 0.5902 0.8945 0.3430; neighbours 2 As at 2.26–2.35 Å, 2 Pb at 3.21–3.33 Å
S ×2 at 0.5380 0.7947 0.6225; neighbours 1 As at 2.23 Å, 2 Pb at 2.88–2.93 Å
S ×2 at 0.5970 0.7857 0.1033; neighbours 2 As at 2.27–2.38 Å, 2 Pb at 3.07–3.33 Å
S ×2 at 0.9391 0.8079 0.3635; neighbours 1 As at 2.29 Å, 3 Pb at 2.76–3.09 Å
S ×2 at 0.9665 0.7996 0.8812; neighbours 1 As at 2.23 Å, 2 Pb at 2.85–3.00 Å
S ×2 at 0.2826 0.6932 0.4037; neighbours 1 As at 2.28 Å, 3 Pb at 2.85–3.30 Å
S ×2 at 0.2123 0.0268 0.3836; neighbours 1 As at 2.26 Å, 4 Pb at 2.89–3.47 Å
S ×2 at 0.6830 0.0750 0.3611; neighbours 1 As at 2.24 Å, 3 Pb at 2.85–3.31 Å
S ×2 at 0.3602 0.1074 0.6795; neighbours 1 As at 2.20 Å, 3 Pb at 2.86–3.44 Å
Volume 829.8 Å³ per formula unit, formation energy -0.290 eV/atom

### Pb3As5S10
Space group P2_1 (No. 4), 72 atoms in the conventional cell
Cell: a = 8.569 Å, b = 7.833 Å, c = 25.071 Å, β = 92.90 °
As ×2 at 0.4720 0.6802 0.4032; neighbours 3 S at 2.23–2.36 Å
As ×2 at 0.9084 0.6932 0.4030; neighbours 3 S at 2.24–2.38 Å
As ×2 at 0.6938 0.9654 0.3165; neighbours 3 S at 2.15–2.57 Å
As ×2 at 0.3168 0.4210 0.2894; neighbours 2 S at 2.27–2.32 Å
As ×2 at 0.9453 0.3291 0.3249; neighbours 3 S at 2.21–2.32 Å
As ×2 at 0.4124 0.1518 0.2033; neighbours 2 S at 2.26–2.29 Å
As ×2 at 0.7660 0.1458 0.1807; neighbours 3 S at 2.23–2.35 Å
As ×2 at 0.0622 0.4848 0.2066; neighbours 2 S at 2.13–2.35 Å
As ×2 at 0.2646 0.8278 0.0896; neighbours 3 S at 2.25–2.32 Å
As ×2 at 0.8374 0.7947 0.0994; neighbours 3 S at 2.24–2.32 Å
Pb ×2 at 0.2652 0.2366 0.4407; neighbours 7 S at 2.82–3.30 Å
Pb ×2 at 0.7572 0.2868 0.4714; neighbours 7 S at 2.84–3.28 Å
Pb ×2 at 0.2490 0.9810 0.2974; neighbours 6 S at 2.73–3.38 Å
Pb ×2 at 0.5096 0.5328 0.1743; neighbours 7 S at 2.79–3.55 Å
Pb ×2 at 0.4772 0.2690 0.0415; neighbours 7 S at 2.97–3.27 Å
Pb ×2 at 0.9922 0.2230 0.0433; neighbours 9 S at 2.88–3.43 Å
S ×2 at 0.5022 0.5470 0.4818; neighbours 1 As at 2.23 Å, 4 Pb at 3.01–3.30 Å
S ×2 at 0.9637 0.5698 0.4823; neighbours 1 As at 2.24 Å, 3 Pb at 2.84–3.11 Å
S ×2 at 0.6857 0.8692 0.4143; neighbours 3 As at 2.36–2.57 Å
S ×2 at 0.2762 0.8635 0.4172; neighbours 1 As at 2.25 Å, 3 Pb at 2.89–3.14 Å
S ×2 at 0.9894 0.1240 0.3844; neighbours 1 As at 2.21 Å, 3 Pb at 2.83–3.38 Å
S ×2 at 0.4365 0.2258 0.3478; neighbours 1 As at 2.32 Å, 2 Pb at 2.77–2.82 Å
S ×2 at 0.7530 0.4851 0.3651; neighbours 2 As at 2.28–2.32 Å, 1 Pb at 3.08 Å
S ×2 at 0.1424 0.5130 0.3483; neighbours 2 As at 2.27 Å, 1 Pb at 3.30 Å
S ×2 at 0.9045 0.8326 0.2814; neighbours 1 S at 2.07 Å, 1 As at 2.30 Å, 1 Pb at 3.18 Å
S ×2 at 0.5150 0.7959 0.2848; neighbours 1 As at 2.15 Å, 2 Pb at 2.73–3.45 Å
S ×2 at 0.2208 0.6945 0.2125; neighbours 1 As at 2.13 Å, 2 Pb at 2.98–3.09 Å
S ×2 at 0.8387 0.6183 0.2374; neighbours 1 S at 2.07 Å, 1 As at 2.35 Å, 1 Pb at 3.23 Å
S ×2 at 0.5633 0.9767 0.1538; neighbours 2 As at 2.26–2.29 Å, 1 Pb at 3.55 Å
S ×2 at 0.9765 0.9990 0.1453; neighbours 2 As at 2.27–2.35 Å, 1 Pb at 3.11 Å
S ×2 at 0.2851 0.2985 0.1365; neighbours 1 As at 2.26 Å, 3 Pb at 2.79–3.39 Å
S ×2 at 0.7456 0.3535 0.1197; neighbours 1 As at 2.23 Å, 3 Pb at 2.87–3.10 Å
S ×2 at 0.4563 0.6490 0.0680; neighbours 1 As at 2.25 Å, 3 Pb at 2.83–3.06 Å
S ×2 at 0.0539 0.6455 0.0729; neighbours 2 As at 2.32 Å, 2 Pb at 2.98–3.43 Å
S ×2 at 0.2448 0.9813 0.0136; neighbours 1 As at 2.25 Å, 4 Pb at 3.00–3.27 Å
S ×2 at 0.7752 0.9462 0.0254; neighbours 1 As at 2.24 Å, 3 Pb at 2.88–3.22 Å
Volume 420.1 Å³ per formula unit, formation energy -0.202 eV/atom

### Pb3As5S10
Space group P2_1 (No. 4), 72 atoms in the conventional cell
Cell: a = 8.961 Å, b = 8.216 Å, c = 24.668 Å, β = 97.68 °
As ×2 at 0.7165 0.0935 0.1084; neighbours 3 S at 2.25–2.31 Å
As ×2 at 0.0007 0.9005 0.8351; neighbours 2 S at 2.30–2.33 Å, 1 As at 2.53 Å
As ×2 at 0.5228 0.6963 0.2719; neighbours 2 S at 2.26 Å, 1 As at 2.60 Å
As ×2 at 0.9225 0.3067 0.6867; neighbours 2 S at 2.26 Å, 1 As at 2.52 Å
As ×2 at 0.0494 0.4893 0.4024; neighbours 3 S at 2.26–2.34 Å
As ×2 at 0.7388 0.5370 0.6908; neighbours 2 S at 2.26–2.29 Å, 1 As at 2.52 Å
As ×2 at 0.5357 0.4366 0.3890; neighbours 3 S at 2.26–2.33 Å
As ×2 at 0.2162 0.9750 0.0895; neighbours 3 S at 2.22–2.34 Å
As ×2 at 0.7330 0.7966 0.2169; neighbours 2 S at 2.26 Å, 1 As at 2.60 Å
As ×2 at 0.8447 0.1582 0.8227; neighbours 2 S at 2.24–2.28 Å, 1 As at 2.53 Å
Pb ×2 at 0.7800 0.1679 0.3174; neighbours 6 S at 2.66–3.52 Å
Pb ×2 at 0.5334 0.3862 0.1854; neighbours 6 S at 2.70–3.54 Å
Pb ×2 at 0.9060 0.0441 0.9721; neighbours 7 S at 2.70–3.30 Å
Pb ×2 at 0.5571 0.5661 0.0320; neighbours 7 S at 2.77–3.29 Å
Pb ×2 at 0.8067 0.4246 0.5276; neighbours 7 S at 2.77–3.25 Å
Pb ×2 at 0.7433 0.8378 0.4584; neighbours 5 S at 2.68–3.41 Å
S ×2 at 0.6515 0.1094 0.8690; neighbours 1 As at 2.24 Å, 3 Pb at 2.70–3.29 Å
S ×2 at 0.2219 0.2986 0.4328; neighbours 1 As at 2.26 Å, 2 Pb at 2.68–3.25 Å
S ×2 at 0.7691 0.1651 0.6237; neighbours 2 As at 2.26–2.33 Å, 1 Pb at 3.24 Å
S ×2 at 0.4259 0.4772 0.8304; neighbours 2 As at 2.27–2.31 Å, 1 Pb at 3.41 Å
S ×2 at 0.0905 0.9475 0.7535; neighbours 1 S at 2.07 Å, 1 As at 2.30 Å, 2 Pb at 3.20–3.54 Å
S ×2 at 0.9352 0.6813 0.9388; neighbours 1 As at 2.22 Å, 2 Pb at 2.70–3.11 Å
S ×2 at 0.6910 0.5789 0.3369; neighbours 2 As at 2.26–2.33 Å, 1 Pb at 3.52 Å
S ×2 at 0.6861 0.9250 0.0358; neighbours 1 As at 2.25 Å, 3 Pb at 2.81–3.16 Å
S ×2 at 0.0504 0.4366 0.6269; neighbours 1 As at 2.26 Å, 3 Pb at 2.69–3.09 Å
S ×2 at 0.7663 0.3635 0.9936; neighbours 1 As at 2.27 Å, 3 Pb at 2.77–3.30 Å
S ×2 at 0.0407 0.3076 0.3045; neighbours 1 S at 2.07 Å, 1 Pb at 2.66 Å
S ×2 at 0.7357 0.6071 0.1505; neighbours 1 As at 2.26 Å, 2 Pb at 2.78–3.16 Å
S ×2 at 0.2730 0.7654 0.5806; neighbours 1 As at 2.27 Å, 2 Pb at 2.74–2.97 Å
S ×2 at 0.4565 0.0861 0.5337; neighbours 1 As at 2.26 Å, 2 Pb at 2.76–2.94 Å
S ×2 at 0.8033 0.5398 0.7824; neighbours 1 S at 2.07 Å, 1 As at 2.26 Å
S ×2 at 0.9803 0.3087 0.8898; neighbours 2 As at 2.28–2.34 Å, 1 Pb at 3.11 Å
S ×2 at 0.0091 0.6231 0.4831; neighbours 1 As at 2.34 Å, 4 Pb at 2.77–3.41 Å
S ×2 at 0.2279 0.2831 0.2003; neighbours 1 S at 2.07 Å, 1 As at 2.33 Å, 1 Pb at 2.94 Å
S ×2 at 0.4896 0.7551 0.9159; neighbours 1 As at 2.29 Å, 3 Pb at 2.70–3.24 Å
S ×2 at 0.5032 0.4247 0.6789; neighbours 2 As at 2.26–2.29 Å, 1 Pb at 3.24 Å
Volume 450.0 Å³ per formula unit, formation energy -0.190 eV/atom

### Pb3As5S10
Space group P2_1 (No. 4), 72 atoms in the conventional cell
Cell: a = 8.691 Å, b = 7.696 Å, c = 25.399 Å, β = 97.31 °
As ×2 at 0.6450 0.1891 0.2921; neighbours 3 S at 2.23–2.35 Å
As ×2 at 0.9311 0.8640 0.1985; neighbours 3 S at 2.24–2.35 Å
As ×2 at 0.8138 0.6532 0.6876; neighbours 3 S at 2.23–2.35 Å
As ×2 at 0.8563 0.3245 0.5993; neighbours 3 S at 2.22–2.34 Å
As ×2 at 0.5957 0.5366 0.2007; neighbours 2 S at 2.27–2.35 Å, 1 As at 2.53 Å
As ×2 at 0.0938 0.0544 0.6960; neighbours 3 S at 2.28–2.34 Å
As ×2 at 0.7162 0.8442 0.4120; neighbours 3 S at 2.22–2.33 Å
As ×2 at 0.2139 0.6491 0.9097; neighbours 3 S at 2.22–2.32 Å
As ×2 at 0.6264 0.6504 0.8925; neighbours 3 S at 2.23–2.33 Å
As ×2 at 0.3786 0.7571 0.1859; neighbours 2 S at 2.25–2.30 Å, 1 As at 2.53 Å
Pb ×2 at 0.0375 0.7809 0.0592; neighbours 7 S at 2.84–3.52 Å
Pb ×2 at 0.0257 0.7499 0.5451; neighbours 9 S at 2.86–3.40 Å
Pb ×2 at 0.5778 0.1002 0.6674; neighbours 7 S at 2.76–3.33 Å
Pb ×2 at 0.4799 0.2447 0.9615; neighbours 8 S at 2.84–3.41 Å
Pb ×2 at 0.0749 0.3957 0.1650; neighbours 7 S at 2.70–3.56 Å
Pb ×2 at 0.4586 0.2222 0.4422; neighbours 8 S at 2.88–3.54 Å
S ×2 at 0.0611 0.1766 0.5676; neighbours 2 As at 2.33 Å, 2 Pb at 2.92–3.34 Å
S ×2 at 0.8948 0.4870 0.8478; neighbours 1 As at 2.24 Å, 2 Pb at 2.84–3.18 Å
S ×2 at 0.7453 0.9914 0.0158; neighbours 1 As at 2.24 Å, 3 Pb at 2.84–3.20 Å
S ×2 at 0.0895 0.6805 0.2560; neighbours 2 As at 2.34 Å, 2 Pb at 3.18–3.33 Å
S ×2 at 0.7865 0.4864 0.5277; neighbours 1 As at 2.22 Å, 3 Pb at 2.90–3.19 Å
S ×2 at 0.3296 0.8562 0.6358; neighbours 1 As at 2.23 Å, 3 Pb at 2.89–3.38 Å
S ×2 at 0.4595 0.4430 0.8520; neighbours 2 As at 2.30 Å, 1 Pb at 3.16 Å
S ×2 at 0.1455 0.8092 0.7458; neighbours 2 As at 2.28–2.35 Å, 1 Pb at 3.22 Å
S ×2 at 0.5351 0.6700 0.4371; neighbours 1 As at 2.22 Å, 3 Pb at 2.76–3.52 Å
S ×2 at 0.7993 0.8810 0.6308; neighbours 1 As at 2.26 Å, 3 Pb at 2.81–3.27 Å
S ×2 at 0.4438 0.3394 0.2421; neighbours 2 As at 2.33 Å, 2 Pb at 3.08–3.56 Å
S ×2 at 0.5656 0.3215 0.0774; neighbours 2 As at 2.32 Å, 2 Pb at 3.00–3.41 Å
S ×2 at 0.2549 0.5146 0.5159; neighbours 1 As at 2.24 Å, 4 Pb at 2.86–3.54 Å
S ×2 at 0.3936 0.0070 0.3491; neighbours 1 As at 2.23 Å, 2 Pb at 2.88–3.17 Å
S ×2 at 0.0430 0.8333 0.9367; neighbours 1 As at 2.22 Å, 3 Pb at 2.70–3.52 Å
S ×2 at 0.3076 0.2124 0.7311; neighbours 2 As at 2.27–2.30 Å, 1 Pb at 3.14 Å
S ×2 at 0.8460 0.6597 0.1388; neighbours 1 As at 2.24 Å, 2 Pb at 2.86–2.93 Å
S ×2 at 0.9867 0.0112 0.3497; neighbours 2 As at 2.27–2.35 Å, 1 Pb at 3.25 Å
S ×2 at 0.2856 0.5908 0.1161; neighbours 1 As at 2.25 Å, 3 Pb at 2.78–3.24 Å
S ×2 at 0.7087 0.5123 0.9682; neighbours 1 As at 2.23 Å, 3 Pb at 2.85–3.13 Å
Volume 421.2 Å³ per formula unit, formation energy -0.279 eV/atom